Crystal structure (calculated, machine-learned potential, ±0.03 eV per atom)

### Tb3S
Space group Pm-3m (No. 221), 4 atoms in the conventional cell
Cell: a = 4.533 Å
Tb ×3 at 0.5000 0.0000 0.0000; neighbours 4 S at 3.21 Å
S ×1 at 0.5000 0.5000 0.5000; neighbours 12 Tb at 3.21 Å
Volume 93.1 Å³ per formula unit, formation energy −1.54 eV per formula unit
Same arrangement of atoms: Ga3Bi, Zr3S, ZrH3